# Crystal structures (computed, machine-learned potential, ±3 kJ/mol per atom)

### La2GaFeO6
Space group P2_1/c (No. 14), 20 atoms in the conventional cell
Cell: a = 5.517 Å, b = 5.524 Å, c = 9.547 Å, β = 125.26 °
La ×4 at 0.7566 0.4698 0.2502
Ga ×2 at 0.0000 0.0000 0.5000
Fe ×2 at 0.5000 0.0000 0.0000
O ×4 at 0.3201 0.5124 0.2481
O ×4 at 0.7596 0.7167 0.0385
O ×4 at 0.8217 0.2800 0.5386
Volume 118.8 Å³ per formula unit, formation energy -2855 kJ/mol

### LiO8
Space group P1 (No. 1), 9 atoms in the conventional cell
Cell: a = 3.547 Å, b = 6.795 Å, c = 7.107 Å, α = 116.64 °, β = 98.50 °, γ = 92.60 °
Li ×1 at 0.4917 0.7631 0.7568
O ×1 at 0.8973 0.2771 0.2011
O ×1 at 0.0980 0.2412 0.3319
O ×1 at 0.9557 0.7219 0.6487
O ×1 at 0.0276 0.8028 0.8646
O ×1 at 0.4040 0.6659 0.2258
O ×1 at 0.6115 0.3389 0.7673
O ×1 at 0.5853 0.8435 0.2808
O ×1 at 0.4290 0.1788 0.7563
Volume 150.2 Å³ per formula unit, formation energy -274 kJ/mol